Crystal structures (computed, machine-learned potential, ±0.03 eV per atom)

### Na2Sc3NbP4S2O24
Space group P1 (No. 1), 108 atoms in the conventional cell
Cell: a = 8.689 Å, b = 8.700 Å, c = 22.292 Å, α = 89.96 °, β = 89.86 °, γ = 60.13 °
Na: neighbours 6 O at 2.31–2.69 Å
Sc: neighbours 6 O at 1.96–2.22 Å
Nb: neighbours 6 O at 1.90–2.09 Å
P: neighbours 4 O at 1.49–1.60 Å
S: neighbours 4 O at 1.45–1.51 Å
O: neighbours 0 to 1 S at 1.45–1.51 Å, 0 to 1 Sc at 1.96–2.22 Å, 0 to 1 P at 1.49–1.60 Å, 0 to 1 Nb at 1.90–2.09 Å, 0 to 1 Na at 2.31–2.69 Å
Volume 487.2 Å³ per formula unit, formation energy -98.57 eV per formula unit

### MoF6
Space group Im-3m (No. 229), 14 atoms in the conventional cell
Cell: a = 6.330 Å
Mo ×2 at 0.0000 0.0000 0.0000; neighbours 6 F at 1.82 Å
F ×12 at 0.0000 0.7129 0.0000; neighbours 1 Mo at 1.82 Å
Volume 126.8 Å³ per formula unit, formation energy -16.61 eV per formula unit
Same arrangement of atoms: SF6, RuF6, RhF6, TcF6